# Crystal structures of MnPtGa (computed, machine-learned potential, ±1.9 kJ/mol)

1) P6_3/mmc, 44.7 Å³ per formula unit, relative energy 0.0 kJ/mol
   Mn: 2 Mn at 2.77 Å, 6 Pt at 2.85 Å, 6 Ga at 2.85 Å
   Ga: 5 Pt at 2.49–2.77 Å, 6 Mn at 2.85 Å
   Pt: 5 Ga at 2.49–2.77 Å, 6 Mn at 2.85 Å

2) F-43m, 49.8 Å³ per formula unit, relative energy 102.0 kJ/mol
   Mn: 4 Ga at 2.53 Å, 6 Pt at 2.92 Å
   Ga: 4 Pt at 2.53 Å, 4 Mn at 2.53 Å
   Pt: 4 Ga at 2.53 Å, 6 Mn at 2.92 Å


# Isostructural G4PtGa12, G = Tb, Dy, Ho and Er, Im-3m (No. 229) (±0.05 eV per atom)

{"compound": "Tb4PtGa12", "a (Å)": "8.535", "formation energy (eV per formula unit)": "-12.35"}
{"compound": "Dy4PtGa12", "a (Å)": "8.517", "formation energy (eV per formula unit)": "-12.31"}
{"compound": "Ho4PtGa12", "a (Å)": "8.500", "formation energy (eV per formula unit)": "-12.25"}
{"compound": "Er4PtGa12", "a (Å)": "8.481", "formation energy (eV per formula unit)": "-12.04"}


# Relaxed crystal structures

Pt3Ga
Space group I4/mcm (No. 140), 16 atoms in the conventional cell
Cell: a = 5.444 Å, c = 7.910 Å
Ga ×4 at 0.0000 0.5000 0.7500; neighbours 12 Pt at 2.55–2.99 Å
Pt ×8 at 0.2088 0.2912 0.0000; neighbours 4 Ga at 2.55–2.99 Å, 9 Pt at 2.76–3.22 Å
Pt ×4 at 0.5000 0.5000 0.7500; neighbours 4 Ga at 2.72 Å, 8 Pt at 2.78 Å
Volume 58.6 Å³ per formula unit, formation energy -1.87 eV per formula unit
Same arrangement of atoms: Ir3Si

UN2O10
Space group P1 (No. 1), 13 atoms in the conventional cell
Cell: a = 5.324 Å, b = 6.174 Å, c = 6.257 Å, α = 89.20 °, β = 85.12 °, γ = 84.80 °
U ×1 at 0.0142 0.0782 0.0736; neighbours 8 O at 1.77–2.71 Å
N ×1 at 0.3479 0.7746 0.7729; neighbours 2 O at 1.21 Å
N ×1 at 0.4622 0.4762 0.4862; neighbours 2 O at 1.18 Å
O ×1 at 0.7665 0.9601 0.9565; neighbours 1 U at 1.78 Å
O ×1 at 0.2783 0.1837 0.1764; neighbours 1 U at 1.77 Å
O ×1 at 0.2400 0.5081 0.5235; neighbours 1 N at 1.19 Å
O ×1 at 0.6293 0.5580 0.5577; neighbours 1 N at 1.18 Å
O ×1 at 0.9315 0.8908 0.3964; neighbours 1 O at 1.31 Å, 1 U at 2.34 Å
O ×1 at 0.9167 0.4101 0.8998; neighbours 1 O at 1.31 Å, 1 U at 2.34 Å
O ×1 at 0.3050 0.7096 0.9542; neighbours 1 N at 1.21 Å, 1 U at 2.71 Å
O ×1 at 0.3005 0.9578 0.7079; neighbours 1 N at 1.21 Å, 1 U at 2.71 Å
O ×1 at 0.7947 0.4205 0.0910; neighbours 1 O at 1.31 Å, 1 U at 2.32 Å
O ×1 at 0.8033 0.0823 0.4138; neighbours 1 O at 1.31 Å, 1 U at 2.32 Å
Volume 204.1 Å³ per formula unit, formation energy -10.10 eV per formula unit

La2AgBi3
Space group P1 (No. 1), 6 atoms in the conventional cell
Cell: a = 3.582 Å, b = 4.312 Å, c = 11.550 Å, α = 89.74 °, β = 84.71 °, γ = 83.99 °
La ×1 at 0.6848 0.4019 0.1836; neighbours 8 Bi at 3.25–3.85 Å, 5 La at 3.58–4.31 Å, 1 Ag at 3.98 Å
La ×1 at 0.9364 0.4329 0.8171; neighbours 8 Bi at 3.32–3.79 Å, 1 Ag at 3.53 Å, 5 La at 3.58–4.31 Å
Ag ×1 at 0.9409 0.4105 0.5111; neighbours 6 Bi at 2.89–3.57 Å, 2 La at 3.53–3.98 Å, 2 Ag at 3.58 Å
Bi ×1 at 0.4910 0.9349 0.6417; neighbours 4 Ag at 2.97–3.57 Å, 4 La at 3.33–3.58 Å, 2 Bi at 3.58 Å
Bi ×1 at 0.1307 0.8998 0.3477; neighbours 2 Ag at 2.89–2.92 Å, 4 La at 3.25–3.52 Å, 2 Bi at 3.58 Å
Bi ×1 at 0.3161 0.9200 0.9988; neighbours 8 La at 3.32–3.85 Å, 2 Bi at 3.58 Å
Volume 176.6 Å³ per formula unit, formation energy -3.48 eV per formula unit

Si
Space group I4_1/amd (No. 141), 4 atoms in the conventional cell, origin choice 2
Cell: a = 4.764 Å, c = 2.667 Å
Si ×4 at 0.0000 0.2500 0.3750; neighbours 4 Si at 2.47 Å
Volume 15.1 Å³ per formula unit, formation energy 0.37 eV per formula unit

SbOF3
Space group P4_2/mnm (No. 136), 20 atoms in the conventional cell
Cell: a = 8.519 Å, c = 3.691 Å
Sb ×4 at 0.8608 0.1392 0.5000; neighbours 4 F at 1.84–2.06 Å, 2 O at 1.86 Å
O ×4 at 0.8822 0.1178 0.0000; neighbours 2 Sb at 1.86 Å
F ×4 at 0.0999 0.0999 0.5000; neighbours 2 Sb at 2.06 Å
F ×8 at 0.6453 0.1206 0.5000; neighbours 1 Sb at 1.84 Å
Volume 67.0 Å³ per formula unit, formation energy -10.23 eV per formula unit

ScMnO3
Space group P2_1/c (No. 14), 20 atoms in the conventional cell
Cell: a = 5.038 Å, b = 5.357 Å, c = 8.885 Å, β = 120.15 °
Sc ×4 at 0.2953 0.0745 0.2706; neighbours 7 O at 2.05–2.51 Å
Mn ×2 at 0.0000 0.5000 0.0000; neighbours 6 O at 1.90–2.16 Å
Mn ×2 at 0.5000 0.0000 0.0000; neighbours 6 O at 1.88–2.31 Å
O ×4 at 0.3019 0.8202 0.0975; neighbours 2 Mn at 1.88–2.16 Å, 2 Sc at 2.07–2.20 Å
O ×4 at 0.0791 0.4260 0.2285; neighbours 2 Mn at 1.90–2.31 Å, 2 Sc at 2.05–2.11 Å
O ×4 at 0.3691 0.3122 0.0509; neighbours 2 Mn at 1.93–1.96 Å, 3 Sc at 2.16–2.51 Å
Volume 51.8 Å³ per formula unit, formation energy -14.90 eV per formula unit